# Crystal structure (calculated, machine-learned potential, ±0.05 eV per atom)

Na2TlSb
Space group Fm-3m (No. 225), 16 atoms in the conventional cell
Cell: a = 7.470 Å
Na ×8 at 0.2500 0.7500 0.2500; neighbours 4 Sb at 3.23 Å, 4 Tl at 3.23 Å, 6 Na at 3.73 Å
Tl ×4 at 0.0000 0.0000 0.5000; neighbours 8 Na at 3.23 Å
Sb ×4 at 0.5000 0.0000 0.5000; neighbours 8 Na at 3.23 Å
Volume 104.2 Å³ per formula unit, formation energy -1.38 eV per formula unit